NaLi4H10N5 polymorphs (calculated, machine-learned potential, ±3 kcal/mol)

a) I-4, 172.8 Å³ per formula unit, relative energy 0.0 kcal/mol
   Na: 4 N at 2.45 Å
   Li: 4 N at 2.04–2.22 Å
   H: 1 N at 1.02 Å
   N: 2 H at 1.02 Å, 3 to 4 Li at 2.04–2.22 Å, 0 to 1 Na at 2.45 Å
b) P1, 172.2 Å³ per formula unit, relative energy 0.5 kcal/mol
   Na: 4 N at 2.43–2.47 Å
   Li: 4 N at 2.02–2.31 Å
   H: 1 N at 1.02 Å
   N: 2 H at 1.02 Å, 3 to 4 Li at 2.02–2.31 Å, 0 to 1 Na at 2.43–2.47 Å

---

NaLiCO3 polymorphs (±0.9 kcal/mol)

1) P-62m, 65.4 Å³ per formula unit, energy above the lowest 1.8 kcal/mol
   Na: 6 O at 2.37–2.49 Å
   Li: 4 O at 1.90–1.99 Å
   C: 3 O at 1.28 Å
   O: 1 C at 1.28 Å, 1 to 2 Li at 1.90–1.99 Å, 2 Na at 2.37–2.49 Å
2) P-6, 63.8 Å³ per formula unit, energy above the lowest 0.1 kcal/mol
   Na: 6 O at 2.32–3.03 Å
   Li: 4 O at 1.89–2.02 Å
   C: 3 O at 1.28 Å
   O: 1 C at 1.28 Å, 1 to 2 Li at 1.89–2.02 Å, 2 Na at 2.32–3.03 Å
3) P1, 63.5 Å³ per formula unit, energy above the lowest 0.0 kcal/mol
   Na: 6 to 7 O at 2.30–3.02 Å
   Li: 4 O at 1.86–2.02 Å
   C: 3 O at 1.28 Å
   O: 1 C at 1.28 Å, 1 to 2 Li at 1.86–2.02 Å, 1 to 3 Na at 2.30–3.02 Å

---

NaLiMg6 polymorphs (±1.2 kcal/mol)

A) Amm2, 187.4 Å³ per formula unit, energy above the lowest 0.0 kcal/mol; a = 5.152 Å, b = 6.475 Å, c = 11.235 Å
   Na (0.000, 0.500, 0.171): 2 Li at 3.19 Å, 10 Mg at 3.20–3.28 Å
   Li (0.500, 0.500, 0.337): 10 Mg at 3.15–3.33 Å, 2 Na at 3.19 Å
   Mg (0.500, 0.246, 0.080): 2 Li at 3.15–3.33 Å, 8 Mg at 3.16–3.29 Å, 2 Na at 3.22 Å
   Mg (0.500, 0.000, 0.333): 10 Mg at 3.19–3.26 Å, 2 Li at 3.24 Å
   Mg (0.000, 0.748, 0.417): 8 Mg at 3.16–3.27 Å, 2 Li at 3.16 Å, 2 Na at 3.20–3.28 Å
   Mg (0.000, 0.000, 0.166): 10 Mg at 3.18–3.27 Å, 2 Na at 3.24 Å
B) Amm2, 187.0 Å³ per formula unit, energy above the lowest 0.3 kcal/mol; a = 5.173 Å, b = 6.407 Å, c = 11.287 Å
   Na (0.000, 0.500, 0.168): 10 Mg at 3.20–3.24 Å, 2 Li at 3.20 Å
   Li (0.000, 0.000, 0.167): 10 Mg at 3.18–3.25 Å, 2 Na at 3.20 Å
   Mg (0.000, 0.250, 0.418): 8 Mg at 3.18–3.21 Å, 2 Li at 3.23–3.25 Å, 2 Na at 3.24 Å
   Mg (0.500, 0.756, 0.081): 8 Mg at 3.13–3.30 Å, 2 Li at 3.18 Å, 2 Na at 3.21 Å
   Mg (0.500, 0.000, 0.330): 2 Li at 3.18 Å, 10 Mg at 3.20–3.27 Å
   Mg (0.500, 0.500, 0.335): 10 Mg at 3.18–3.30 Å, 2 Na at 3.20 Å

---

NaLiO polymorphs (±1.9 kJ/mol)

a) P6_3/mmc, 30.8 Å³ per formula unit, relative energy 0.0 kJ/mol; a = 3.294 Å, c = 6.559 Å
   Na (0.000, 0.000, 0.500): 6 O at 2.51 Å
   Li (0.333, 0.667, 0.750): 3 O at 1.90 Å
   O (0.333, 0.667, 0.250): 3 Li at 1.90 Å, 6 Na at 2.51 Å
b) I4/mmm, 44.8 Å³ per formula unit, relative energy 19.3 kJ/mol; a = 8.930 Å, c = 4.498 Å
   Na (0.157, 0.500, 0.000): 4 O at 2.32–2.41 Å
   Li (0.650, 0.350, 0.500): 2 O at 1.77 Å
   O (0.220, 0.500, 0.500): 2 Li at 1.77 Å, 4 Na at 2.32–2.41 Å